## Relaxed crystal structure (calculated, from a machine-learned potential, ±0.7 kcal/mol per atom)

### RbK2TaI6
Space group Fm-3m (No. 225), 40 atoms in the conventional cell
Cell: a = 12.277 Å
K ×8 at 0.2500 0.7500 0.7500; neighbours 12 I at 4.35 Å
Rb ×4 at 0.0000 0.5000 0.5000; neighbours 6 I at 3.33 Å
Ta ×4 at 0.5000 0.0000 0.0000; neighbours 6 I at 2.81 Å
I ×24 at 0.7286 0.0000 0.0000; neighbours 1 Ta at 2.81 Å, 1 Rb at 3.33 Å, 4 K at 4.35 Å
Volume 462.6 Å³ per formula unit, formation energy -234 kcal/mol
Same arrangement of atoms: Sr2HoUO6, K2HgYF6, Cs2LiBiBr6, Cs2CuBiCl6